Relaxed crystal structures (computed, ±6 kJ/mol per atom)

### YbFe4Sb12
Space group Im-3 (No. 204), 34 atoms in the conventional cell
Cell: a = 9.098 Å
Yb ×2 at 0.5000 0.5000 0.5000; neighbours 12 Sb at 3.39 Å, 8 Fe at 3.94 Å
Fe ×8 at 0.7500 0.2500 0.7500; neighbours 6 Sb at 2.54 Å, 2 Yb at 3.94 Å
Sb ×24 at 0.8400 0.3361 0.0000; neighbours 2 Fe at 2.54 Å, 2 Sb at 2.91–2.98 Å, 1 Yb at 3.39 Å
Volume 376.5 Å³ per formula unit, formation energy -321 kJ/mol
Same arrangement of atoms: YbCo4P12, UFe4P12, BaOs4Sb12, SmPt4Ge12

---

### AcAu2Bi
Space group Fm-3m (No. 225), 16 atoms in the conventional cell
Cell: a = 7.406 Å
Ac ×4 at 0.5000 0.0000 0.0000; neighbours 8 Au at 3.21 Å, 6 Bi at 3.70 Å, 12 Ac at 5.24 Å
Bi ×4 at 0.5000 0.0000 0.5000; neighbours 8 Au at 3.21 Å, 6 Ac at 3.70 Å
Au ×8 at 0.2500 0.2500 0.2500; neighbours 4 Bi at 3.21 Å, 4 Ac at 3.21 Å
Volume 101.6 Å³ per formula unit, formation energy -229 kJ/mol
Same arrangement of atoms: MgPmZn2

---

### NaGaSnSiS2O12
Space group Cc (No. 9), 216 atoms in the conventional cell
Cell: a = 14.496 Å, b = 8.386 Å, c = 22.491 Å, β = 90.24 °
Na ×4 at 0.4414 0.4735 0.4968; neighbours 6 O at 2.25–2.87 Å
Na ×4 at 0.8479 0.4729 0.1603; neighbours 5 O at 2.24–2.90 Å
Na ×4 at 0.1221 0.4764 0.8293; neighbours 5 O at 2.28–2.60 Å
Ga ×4 at 0.0075 0.0192 0.3507; neighbours 5 O at 1.79–2.11 Å
Ga ×4 at 0.8388 0.4497 0.0196; neighbours 6 O at 1.80–2.17 Å
Ga ×4 at 0.1622 0.5255 0.6788; neighbours 5 O at 1.79–2.11 Å
Si ×4 at 0.0025 0.7051 0.7500; neighbours 4 O at 1.60–1.64 Å
Si ×4 at 0.9846 0.6836 0.4159; neighbours 4 O at 1.59–1.64 Å
Si ×4 at 0.3035 0.6265 0.0854; neighbours 4 O at 1.59–1.64 Å
Sn ×4 at 0.9979 0.0129 0.6498; neighbours 6 O at 1.92–2.10 Å
Sn ×4 at 0.8480 0.5165 0.3158; neighbours 6 O at 1.93–2.10 Å
Sn ×4 at 0.1724 0.4821 0.9778; neighbours 6 O at 1.91–2.11 Å
S ×4 at 0.6467 0.6372 0.7544; neighbours 4 O at 1.44–1.49 Å
S ×4 at 0.3568 0.6313 0.7498; neighbours 4 O at 1.44–1.50 Å
S ×4 at 0.8382 0.2430 0.4210; neighbours 4 O at 1.45–1.49 Å
S ×4 at 0.6960 0.6619 0.4189; neighbours 4 O at 1.45–1.49 Å
S ×4 at 0.1682 0.1806 0.0859; neighbours 4 O at 1.44–1.49 Å
S ×4 at 0.0170 0.6230 0.0809; neighbours 4 O at 1.46 Å
O ×4 at 0.9811 0.8212 0.6949; neighbours 1 Si at 1.60 Å, 1 Sn at 1.92 Å
O ×4 at 0.6184 0.5714 0.6955; neighbours 1 S at 1.49 Å, 1 Sn at 2.08 Å
O ×4 at 0.9339 0.1669 0.7077; neighbours 1 S at 1.50 Å, 1 Sn at 2.06 Å
O ×4 at 0.0159 0.2064 0.3128; neighbours 1 Si at 1.61 Å, 1 Ga at 1.79 Å
O ×4 at 0.3889 0.4498 0.3027; neighbours 1 S at 1.44 Å, 1 Ga at 2.11 Å
O ×4 at 0.0711 0.8721 0.2974; neighbours 1 S at 1.47 Å, 1 Ga at 1.95 Å
O ×4 at 0.8195 0.3160 0.3618; neighbours 1 S at 1.49 Å, 1 Sn at 2.02 Å
O ×4 at 0.9597 0.5870 0.3549; neighbours 1 Si at 1.63 Å, 1 Sn at 1.93 Å, 1 Na at 2.48 Å
O ×4 at 0.7763 0.6518 0.3791; neighbours 1 S at 1.47 Å, 1 Sn at 2.10 Å
O ×4 at 0.8124 0.6475 0.9684; neighbours 1 S at 1.46 Å, 1 Ga at 2.06 Å
O ×4 at 0.7227 0.3736 0.9802; neighbours 1 S at 1.46 Å, 1 Ga at 2.00 Å
O ×4 at 0.9263 0.3622 0.9730; neighbours 1 Si at 1.59 Å, 1 Ga at 1.80 Å, 1 Na at 2.87 Å
O ×4 at 0.1637 0.2922 0.0363; neighbours 1 S at 1.46 Å, 1 Sn at 2.07 Å
O ×4 at 0.2774 0.5707 0.0177; neighbours 1 Si at 1.64 Å, 1 Sn at 1.91 Å, 1 Na at 2.45 Å
O ×4 at 0.0700 0.5955 0.0261; neighbours 1 S at 1.47 Å, 1 Sn at 2.07 Å
O ×4 at 0.1815 0.7374 0.6427; neighbours 1 S at 1.46 Å, 1 Ga at 1.97 Å
O ×4 at 0.0404 0.4882 0.6287; neighbours 1 S at 1.46 Å, 1 Ga at 2.11 Å, 1 Na at 2.90 Å
O ×4 at 0.2165 0.3924 0.6279; neighbours 1 Si at 1.59 Å, 1 Ga at 1.79 Å
O ×4 at 0.0772 0.9022 0.5853; neighbours 1 S at 1.49 Å, 1 Sn at 2.07 Å, 1 Na at 2.86 Å
O ×4 at 0.0358 0.2109 0.5983; neighbours 1 S at 1.47 Å, 1 Sn at 2.10 Å
O ×4 at 0.3909 0.4926 0.5982; neighbours 1 Si at 1.64 Å, 1 Sn at 1.94 Å, 1 Na at 2.40 Å
O ×4 at 0.9329 0.1898 0.4257; neighbours 1 S at 1.45 Å, 1 Na at 2.42 Å
O ×4 at 0.9760 0.8741 0.4065; neighbours 1 Si at 1.62 Å, 1 Ga at 1.81 Å, 1 Na at 2.25 Å
O ×4 at 0.6238 0.5541 0.3999; neighbours 1 S at 1.45 Å, 1 Ga at 2.03 Å
O ×4 at 0.9114 0.4119 0.2505; neighbours 1 Si at 1.64 Å, 1 Sn at 1.95 Å, 1 Na at 2.28 Å
O ×4 at 0.8178 0.7102 0.2634; neighbours 1 S at 1.48 Å, 1 Sn at 2.05 Å
O ×4 at 0.7222 0.4677 0.2741; neighbours 1 S at 1.47 Å, 1 Sn at 2.09 Å
O ×4 at 0.7419 0.5663 0.0788; neighbours 1 S at 1.44 Å, 1 Ga at 2.17 Å, 1 Na at 2.51 Å
O ×4 at 0.8385 0.3083 0.0822; neighbours 1 Si at 1.61 Å, 1 Ga at 1.84 Å, 1 Na at 2.24 Å
O ×4 at 0.9183 0.6065 0.0676; neighbours 1 S at 1.47 Å, 1 Ga at 2.05 Å, 1 Na at 2.58 Å
O ×4 at 0.2755 0.3960 0.9211; neighbours 1 S at 1.48 Å, 1 Sn at 2.10 Å
O ×4 at 0.1625 0.6701 0.9159; neighbours 1 S at 1.49 Å, 1 Sn at 2.11 Å, 1 Na at 2.60 Å
O ×4 at 0.0928 0.3675 0.9243; neighbours 1 Si at 1.64 Å, 1 Sn at 1.92 Å, 1 Na at 2.36 Å
O ×4 at 0.0942 0.5964 0.7402; neighbours 1 Si at 1.63 Å, 1 Ga at 1.80 Å, 1 Na at 2.28 Å
O ×4 at 0.1746 0.3011 0.7487; neighbours 1 S at 1.44 Å, 1 Na at 2.46 Å
O ×4 at 0.2863 0.5386 0.7205; neighbours 1 S at 1.44 Å, 1 Ga at 2.03 Å
Volume 227.8 Å³ per formula unit, formation energy -3496 kJ/mol

---

### BaUS3
Space group Pnma (No. 62), 20 atoms in the conventional cell
Cell: a = 7.503 Å, b = 10.334 Å, c = 7.165 Å
Ba ×4 at 0.5661 0.2500 0.9808; neighbours 8 S at 3.13–3.59 Å
U ×4 at 0.5000 0.0000 0.5000; neighbours 6 S at 2.67–2.70 Å
S ×8 at 0.7998 0.4519 0.6977; neighbours 2 U at 2.68–2.70 Å, 3 Ba at 3.16–3.59 Å
S ×4 at 0.9758 0.2500 0.0925; neighbours 2 U at 2.67 Å, 2 Ba at 3.13–3.18 Å
Volume 138.9 Å³ per formula unit, formation energy -1022 kJ/mol